Crystal structures (calculated, ±5 kJ/mol per atom)

### Mg14CrNi
Space group Amm2 (No. 38), 32 atoms in the conventional cell
Cell: a = 9.916 Å, b = 6.268 Å, c = 10.740 Å
Mg ×2 at 0.5000 0.5000 0.8346
Mg ×2 at 0.5000 0.0000 0.8361
Mg ×4 at 0.0000 0.2492 0.5951
Mg ×4 at 0.5000 0.2513 0.5817
Mg ×8 at 0.2264 0.2433 0.4109
Mg ×4 at 0.2410 0.5000 0.6691
Mg ×4 at 0.2497 0.0000 0.6682
Cr ×2 at 0.0000 0.0000 0.8325
Ni ×2 at 0.0000 0.5000 0.8249
Volume 333.7 Å³ per formula unit, formation energy 126 kJ/mol

### RbBi2
Space group Fd-3m (No. 227), 24 atoms in the conventional cell, origin choice 2
Cell: a = 9.541 Å
Rb ×8 at 0.1250 0.1250 0.1250
Bi ×16 at 0.2500 0.0000 0.7500
Volume 108.6 Å³ per formula unit, formation energy -108 kJ/mol
Same arrangement of atoms: Be2Cu, CrNi2, Cr2Co, UAl2

### TmScSi
Space group Amm2 (No. 38), 36 atoms in the conventional cell
Cell: a = 6.083 Å, b = 14.318 Å, c = 8.966 Å
Tm ×4 at 0.5000 0.3626 0.6627
Tm ×2 at 0.5000 0.5000 0.1907
Tm ×4 at 0.0000 0.1274 0.8734
Tm ×2 at 0.0000 0.5000 0.7450
Sc ×8 at 0.2481 0.3432 0.9986
Sc ×4 at 0.5000 0.1752 0.8289
Si ×4 at 0.3055 0.5000 0.4770
Si ×2 at 0.5000 0.5000 0.8820
Si ×4 at 0.0000 0.2959 0.7068
Si ×2 at 0.0000 0.5000 0.0909
Volume 65.1 Å³ per formula unit, formation energy -137 kJ/mol

### SrBi6P4O20
Space group P-1 (No. 2), 31 atoms in the conventional cell
Cell: a = 6.927 Å, b = 7.546 Å, c = 9.147 Å, α = 107.31 °, β = 93.35 °, γ = 112.14 °
Sr ×1 at 0.0000 0.5000 0.0000
Bi ×2 at 0.1935 0.1942 0.6716
Bi ×2 at 0.5659 0.7136 0.9179
Bi ×2 at 0.3318 0.6260 0.5101
P ×2 at 0.0478 0.7689 0.7587
P ×2 at 0.6540 0.1003 0.7414
O ×2 at 0.3532 0.8291 0.0842
O ×2 at 0.4442 0.4692 0.6335
O ×2 at 0.8700 0.2412 0.7212
O ×2 at 0.2141 0.6785 0.7610
O ×2 at 0.6290 0.8781 0.6836
O ×2 at 0.8756 0.6714 0.8438
O ×2 at 0.8509 0.9971 0.1644
O ×2 at 0.3239 0.4058 0.9003
O ×2 at 0.5239 0.8829 0.3552
O ×2 at 0.9540 0.7124 0.5853
Volume 414.9 Å³ per formula unit, formation energy -6289 kJ/mol

### SrU2Se5
Space group Pnma (No. 62), 32 atoms in the conventional cell
Cell: a = 12.785 Å, b = 8.244 Å, c = 7.674 Å
Sr ×4 at 0.9948 0.2500 0.0780
U ×8 at 0.8187 0.9989 0.5091
Se ×8 at 0.1197 0.4561 0.8367
Se ×4 at 0.8192 0.2500 0.8128
Se ×4 at 0.0016 0.2500 0.4794
Se ×4 at 0.2172 0.2500 0.2108
Volume 202.2 Å³ per formula unit, formation energy -1238 kJ/mol

### ZnHgTe2
Space group P-4m2 (No. 115), 4 atoms in the conventional cell
Cell: a = 4.424 Å, c = 6.287 Å
Zn ×1 at 0.0000 0.0000 0.0000
Hg ×1 at 0.5000 0.5000 0.5000
Te ×2 at 0.5000 0.0000 0.7687
Volume 123.1 Å³ per formula unit, formation energy -153 kJ/mol
Same arrangement of atoms: CdSnAs2, AgGaTe2, CuFeS2, AlGaN2

### LiCoPO4
Space group P2_12_12_1 (No. 19), 28 atoms in the conventional cell
Cell: a = 4.881 Å, b = 5.982 Å, c = 10.726 Å
Li ×4 at 0.6436 0.7668 0.6740
Co ×4 at 0.3535 0.9799 0.0778
P ×4 at 0.1411 0.5151 0.5878
O ×4 at 0.8272 0.5261 0.5847
O ×4 at 0.7455 0.9997 0.5480
O ×4 at 0.2544 0.7254 0.6521
O ×4 at 0.2346 0.3056 0.6593
Volume 78.3 Å³ per formula unit, formation energy -1533 kJ/mol

### Li2MnP2O8
Space group P2_1 (No. 4), 52 atoms in the conventional cell
Cell: a = 4.734 Å, b = 16.261 Å, c = 7.357 Å, β = 99.22 °
Li ×2 at 0.8729 0.6133 0.8346
Li ×2 at 0.4530 0.3777 0.8640
Li ×2 at 0.1260 0.9459 0.3553
Li ×2 at 0.7054 0.1795 0.4122
Mn ×2 at 0.0480 0.1345 0.7719
Mn ×2 at 0.4604 0.8665 0.7351
P ×2 at 0.9854 0.4565 0.0627
P ×2 at 0.8994 0.7981 0.4893
P ×2 at 0.3891 0.7067 0.9865
P ×2 at 0.4825 0.0450 0.5629
O ×2 at 0.7480 0.2006 0.8378
O ×2 at 0.1363 0.9263 0.7692
O ×2 at 0.9721 0.0516 0.9316
O ×2 at 0.3565 0.0723 0.7315
O ×2 at 0.2894 0.1806 0.9726
O ×2 at 0.7714 0.3011 0.4391
O ×2 at 0.8068 0.4351 0.8828
O ×2 at 0.6927 0.5673 0.6179
O ×2 at 0.8173 0.8648 0.3512
O ×2 at 0.7838 0.0848 0.5759
O ×2 at 0.7606 0.1586 0.1743
O ×2 at 0.8613 0.7104 0.4090
O ×2 at 0.7081 0.9211 0.9244
O ×2 at 0.6004 0.2990 0.0616
O ×2 at 0.4953 0.4493 0.4367
O ×2 at 0.7482 0.7999 0.6610
Volume 139.8 Å³ per formula unit, formation energy -2978 kJ/mol